Crystal structures of Mg6WGa (calculated, ±5 kJ/mol)

1) Amm2, 154.6 Å³ per formula unit, energy above the lowest 0.0 kJ/mol; a = 4.829 Å, b = 6.065 Å, c = 10.559 Å
   Mg (0.500, 0.252, 0.080): 8 Mg at 2.99–3.07 Å, 2 W at 2.99–3.10 Å, 2 Ga at 3.06 Å
   Mg (0.500, 0.000, 0.332): 10 Mg at 2.97–3.07 Å, 2 W at 3.03 Å
   Mg (0.000, 0.738, 0.414): 1 Ga at 2.79 Å, 8 Mg at 2.89–3.17 Å, 2 W at 2.97 Å
   Mg (0.000, 0.000, 0.168): 10 Mg at 2.97–3.05 Å, 2 Ga at 3.04 Å
   Ga (0.000, 0.500, 0.188): 8 Mg at 2.79–3.06 Å, 2 W at 2.81 Å
   W (0.500, 0.500, 0.325): 2 Ga at 2.81 Å, 10 Mg at 2.97–3.10 Å
2) Amm2, 153.4 Å³ per formula unit, energy above the lowest 6.9 kJ/mol; a = 4.943 Å, b = 5.803 Å, c = 10.694 Å
   Mg (0.000, 0.249, 0.422): 8 Mg at 2.89–3.06 Å, 2 Ga at 3.01–3.07 Å, 2 W at 3.02–3.06 Å
   Mg (0.500, 0.761, 0.083): 8 Mg at 2.77–3.17 Å, 2 W at 3.00 Å, 2 Ga at 3.04 Å
   Mg (0.500, 0.000, 0.322): 10 Mg at 2.90–3.17 Å, 2 W at 2.93 Å
   Mg (0.500, 0.500, 0.324): 10 Mg at 2.90–3.09 Å, 2 Ga at 2.97 Å
   Ga (0.000, 0.500, 0.170): 2 W at 2.90 Å, 10 Mg at 2.97–3.07 Å
   W (0.000, 0.000, 0.174): 2 Ga at 2.90 Å, 10 Mg at 2.93–3.06 Å

* * *

Crystal structures of Mg6WZn

A) Amm2, 153.2 Å³ per formula unit, relative energy 5.5 kJ/mol
   Mg: 8 Mg at 2.95–3.03 Å, 2 Zn at 3.00–3.10 Å, 2 W at 3.03–3.06 Å
   Mg: 8 Mg at 2.84–3.20 Å, 2 W at 2.96 Å, 2 Zn at 3.01 Å
   Mg: 2 Zn at 2.93 Å, 10 Mg at 2.97–3.14 Å
   Mg: 10 Mg at 2.89–3.20 Å, 2 W at 2.90 Å
   Zn: 10 Mg at 2.93–3.10 Å, 2 W at 2.97 Å
   W: 10 Mg at 2.90–3.06 Å, 2 Zn at 2.97 Å

B) Amm2, 154.6 Å³ per formula unit, relative energy 0.0 kJ/mol
   Mg: 1 Zn at 2.76 Å, 8 Mg at 2.89–3.21 Å, 2 W at 2.93 Å
   Mg: 10 Mg at 2.99–3.05 Å, 2 Zn at 3.06 Å
   Mg: 8 Mg at 2.96–3.14 Å, 2 W at 2.99–3.08 Å, 2 Zn at 3.02 Å
   Mg: 10 Mg at 2.99–3.05 Å, 2 W at 3.05 Å
   Zn: 8 Mg at 2.76–3.06 Å, 2 W at 2.86 Å
   W: 2 Zn at 2.86 Å, 10 Mg at 2.93–3.08 Å

* * *

Crystal structures of Mg6YAl (±7 meV/atom)

a) Amm2, 184.8 Å³ per formula unit, energy above the lowest 11 meV/atom
   Y: 2 Al at 3.05 Å, 10 Mg at 3.20–3.36 Å
   Mg: 8 Mg at 3.07–3.32 Å, 2 Y at 3.20 Å, 1 Al at 3.23 Å
   Mg: 10 Mg at 3.10–3.32 Å, 2 Al at 3.24 Å
   Mg: 8 Mg at 3.07–3.36 Å, 2 Al at 3.14 Å, 2 Y at 3.21–3.36 Å
   Mg: 10 Mg at 3.10–3.36 Å, 2 Y at 3.24 Å
   Al: 2 Y at 3.05 Å, 8 Mg at 3.14–3.24 Å

b) Amm2, 183.7 Å³ per formula unit, energy above the lowest 0 meV/atom
   Y: 2 Al at 3.12 Å, 10 Mg at 3.15–3.34 Å
   Mg: 8 Mg at 3.09–3.21 Å, 1 Al at 3.19 Å, 2 Y at 3.28–3.34 Å
   Mg: 8 Mg at 3.10–3.43 Å, 2 Al at 3.12 Å, 2 Y at 3.19 Å
   Mg: 2 Al at 3.11 Å, 10 Mg at 3.13–3.43 Å
   Mg: 10 Mg at 3.13–3.43 Å, 2 Y at 3.15 Å
   Al: 8 Mg at 3.11–3.19 Å, 2 Y at 3.12 Å

* * *

Crystal structures of Mg6YB (±5 kJ/mol)

1) Amm2, 169.7 Å³ per formula unit, energy above the lowest 103.9 kJ/mol; a = 4.565 Å, b = 5.693 Å, c = 13.061 Å
   Y (0.000, 0.000, 0.194): 2 B at 3.04 Å, 14 Mg at 3.09–3.85 Å, 2 Y at 4.56 Å
   Mg (0.000, 0.252, 0.444): 1 B at 2.63 Å, 8 Mg at 2.83–3.37 Å, 2 Y at 3.56 Å
   Mg (0.500, 0.741, 0.082): 2 B at 2.69 Å, 6 Mg at 2.74–3.28 Å, 2 Y at 3.09 Å
   Mg (0.500, 0.000, 0.354): 8 Mg at 2.94–3.28 Å, 2 Y at 3.09 Å
   Mg (0.500, 0.500, 0.288): 8 Mg at 2.97–3.37 Å, 4 Y at 3.85 Å
   B (0.000, 0.500, 0.113): 6 Mg at 2.63–2.69 Å, 2 Y at 3.04 Å

2) Pm, 172.4 Å³ per formula unit, energy above the lowest 0.0 kJ/mol; a = 6.868 Å, b = 3.437 Å, c = 7.653 Å, β = 107.4 °
   Y (0.734, 0.500, 0.552): 2 B at 2.61 Å, 10 Mg at 3.15–3.68 Å, 2 Y at 3.44 Å
   Mg (0.906, 0.500, 0.214): 2 B at 2.56 Å, 9 Mg at 3.04–3.44 Å, 1 Y at 3.15 Å
   Mg (0.443, 0.500, 0.110): 2 B at 2.41 Å, 10 Mg at 2.94–3.44 Å, 1 Y at 3.37 Å
   Mg (0.254, 0.500, 0.672): 9 Mg at 3.02–3.44 Å, 2 Y at 3.41–3.68 Å
   Mg (0.623, 0.000, 0.886): 9 Mg at 2.94–3.44 Å, 2 Y at 3.35 Å
   Mg (0.062, 0.000, 0.915): 10 Mg at 2.95–3.44 Å, 2 Y at 3.47 Å
   Mg (0.314, 0.000, 0.368): 1 B at 2.67 Å, 9 Mg at 2.95–3.44 Å, 2 Y at 3.29 Å
   B (0.663, 0.000, 0.283): 5 Mg at 2.41–2.67 Å, 2 Y at 2.61 Å